## Na9Ca2Ta4Si6P3O36 polymorphs (calculated, ±7 meV/atom)

A) P1, 771.4 Å³ per formula unit, energy above the lowest 20 meV/atom; a = 8.940 Å, b = 12.871 Å, c = 15.467 Å, α = 114.4 °, β = 106.0 °, γ = 90.6 °
   Na: 5 to 8 O at 2.20–3.03 Å
   Ca: 6 O at 2.18–2.52 Å
   Ta: 6 O at 1.84–2.17 Å
   Si: 4 O at 1.56–1.69 Å
   P: 4 O at 1.48–1.60 Å
   O: 0 to 1 Si at 1.56–1.69 Å, 0 to 1 Ta at 1.84–2.17 Å, 0 to 4 Na at 2.20–3.03 Å, 0 to 1 Ca at 2.18–2.52 Å, 0 to 1 P at 1.48–1.60 Å

B) P1, 773.4 Å³ per formula unit, energy above the lowest 0 meV/atom; a = 9.006 Å, b = 22.148 Å, c = 23.680 Å, α = 89.9 °, β = 79.3 °, γ = 89.8 °
   Na: 5 to 9 O at 2.20–3.05 Å
   Ca: 6 to 7 O at 2.07–3.15 Å
   Ta: 6 O at 1.85–2.15 Å
   Si: 4 O at 1.55–1.69 Å
   P: 4 O at 1.47–1.59 Å
   O: 0 to 1 P at 1.47–1.59 Å, 0 to 1 Ca at 2.07–3.15 Å, 0 to 4 Na at 2.20–3.05 Å, 0 to 1 Si at 1.55–1.69 Å, 0 to 1 Ta at 1.85–2.15 Å


## Na9CaNb5Si9O36 polymorphs (±9 kcal/mol)

A) P1, 768.1 Å³ per formula unit, relative energy 4.9 kcal/mol; a = 8.983 Å, b = 22.060 Å, c = 23.684 Å, α = 90.0 °, β = 79.1 °, γ = 90.0 °
   Na: 5 to 8 O at 2.27–3.05 Å
   Ca: 6 O at 2.15–2.40 Å
   Nb: 6 O at 1.85–2.11 Å
   Si: 4 O at 1.57–1.68 Å
   O: 1 Si at 1.57–1.68 Å, 0 to 1 Nb at 1.85–2.11 Å, 0 to 3 Na at 2.27–3.05 Å, 0 to 1 Ca at 2.15–2.40 Å
B) P1, 768.9 Å³ per formula unit, relative energy 0.0 kcal/mol; a = 8.943 Å, b = 12.801 Å, c = 15.514 Å, α = 114.1 °, β = 106.6 °, γ = 90.4 °
   Na: 5 to 9 O at 2.27–3.04 Å
   Ca: 6 O at 2.21–2.35 Å
   Nb: 6 O at 1.86–2.11 Å
   Si: 4 O at 1.57–1.69 Å
   O: 1 Si at 1.57–1.69 Å, 0 to 1 Nb at 1.86–2.11 Å, 0 to 3 Na at 2.27–3.04 Å, 0 to 1 Ca at 2.21–2.35 Å


## Na9Cu2O7 polymorphs (±3 kcal/mol)

1) Pca2_1, 232.2 Å³ per formula unit, relative energy 0.0 kcal/mol; a = 9.360 Å, b = 9.718 Å, c = 10.210 Å
   Na: 4 to 6 O at 2.24–2.97 Å
   Cu: 3 to 4 O at 1.82–1.95 Å
   O: 1 Cu at 1.82–1.95 Å, 5 to 7 Na at 2.24–2.97 Å

2) P2_12_12_1, 233.7 Å³ per formula unit, relative energy 3.6 kcal/mol; a = 9.480 Å, b = 9.630 Å, c = 10.238 Å
   Na: 4 to 6 O at 2.21–2.95 Å
   Cu: 3 to 4 O at 1.83–1.95 Å
   O: 1 Cu at 1.83–1.95 Å, 6 to 7 Na at 2.21–2.95 Å


## Na9Mg2Ta4Si6P3O36 polymorphs (±9 kcal/mol)

a) P1, 750.3 Å³ per formula unit, relative energy 22.4 kcal/mol; a = 8.892 Å, b = 12.682 Å, c = 15.380 Å, α = 114.3 °, β = 106.4 °, γ = 90.5 °
   Na: 5 to 8 O at 2.24–3.04 Å
   Mg: 6 O at 1.92–2.41 Å
   Ta: 6 O at 1.86–2.16 Å
   Si: 4 O at 1.54–1.69 Å
   P: 4 O at 1.48–1.59 Å
   O: 0 to 1 Si at 1.54–1.69 Å, 0 to 1 Ta at 1.86–2.16 Å, 0 to 3 Na at 2.24–3.04 Å, 0 to 1 Mg at 1.92–2.41 Å, 0 to 1 P at 1.48–1.59 Å
b) P1, 750.1 Å³ per formula unit, relative energy 0.0 kcal/mol; a = 8.896 Å, b = 21.965 Å, c = 23.453 Å, α = 90.0 °, β = 79.1 °, γ = 89.8 °
   Na: 5 to 8 O at 2.21–3.04 Å
   Mg: 6 O at 1.89–2.35 Å
   Ta: 6 O at 1.85–2.13 Å
   Si: 4 O at 1.56–1.69 Å
   P: 4 O at 1.48–1.59 Å
   O: 0 to 1 P at 1.48–1.59 Å, 0 to 1 Mg at 1.89–2.35 Å, 0 to 3 Na at 2.21–3.04 Å, 0 to 1 Si at 1.56–1.69 Å, 0 to 1 Ta at 1.85–2.13 Å


## Na9Mg4Nb2P9O36 polymorphs (±40 kJ/mol)

a) P1, 726.4 Å³ per formula unit, relative energy 0.0 kJ/mol; a = 8.828 Å, b = 21.622 Å, c = 23.253 Å, α = 90.1 °, β = 100.9 °, γ = 90.1 °
   Na: 6 to 9 O at 2.21–3.04 Å
   Mg: 6 O at 1.92–2.30 Å
   Nb: 6 O at 1.85–2.08 Å
   P: 4 O at 1.48–1.63 Å
   O: 1 P at 1.48–1.63 Å, 0 to 1 Mg at 1.92–2.30 Å, 0 to 3 Na at 2.21–3.04 Å, 0 to 1 Nb at 1.85–2.08 Å
b) P1, 724.6 Å³ per formula unit, relative energy 25.8 kJ/mol; a = 8.772 Å, b = 12.517 Å, c = 15.216 Å, α = 65.9 °, β = 73.5 °, γ = 90.0 °
   Na: 6 to 10 O at 2.26–3.05 Å
   Mg: 6 O at 1.95–2.18 Å
   Nb: 6 O at 1.88–2.09 Å
   P: 4 O at 1.48–1.63 Å
   O: 1 P at 1.48–1.63 Å, 0 to 1 Nb at 1.88–2.09 Å, 0 to 3 Na at 2.26–3.05 Å, 0 to 1 Mg at 1.95–2.18 Å


## Na9Mg4Ta2P9O36 polymorphs

A) P1, 726.7 Å³ per formula unit, relative energy 0.0 kJ/mol; a = 8.825 Å, b = 21.650 Å, c = 23.244 Å, α = 90.1 °, β = 100.9 °, γ = 90.0 °
   Na: 6 to 9 O at 2.21–3.04 Å
   Mg: 6 O at 1.92–2.30 Å
   Ta: 6 O at 1.86–2.07 Å
   P: 4 O at 1.48–1.62 Å
   O: 1 P at 1.48–1.62 Å, 0 to 1 Mg at 1.92–2.30 Å, 0 to 3 Na at 2.21–3.04 Å, 0 to 1 Ta at 1.86–2.07 Å
B) P1, 725.0 Å³ per formula unit, relative energy 26.7 kJ/mol; a = 8.779 Å, b = 12.516 Å, c = 15.216 Å, α = 65.8 °, β = 73.5 °, γ = 89.9 °
   Na: 6 to 10 O at 2.25–3.05 Å
   Mg: 6 O at 1.95–2.18 Å
   Ta: 6 O at 1.89–2.07 Å
   P: 4 O at 1.48–1.63 Å
   O: 1 P at 1.48–1.63 Å, 0 to 1 Ta at 1.89–2.07 Å, 0 to 3 Na at 2.25–3.05 Å, 0 to 1 Mg at 1.95–2.18 Å